# Relaxed crystal structures (computed, from a machine-learned potential, ±0.03 eV per atom)

ZnLaCrSbO6
Space group P1 (No. 1), 20 atoms in the conventional cell
Cell: a = 5.439 Å, b = 5.594 Å, c = 7.912 Å, α = 89.38 °, β = 89.14 °, γ = 88.83 °
La ×1 at 0.0176 0.1921 0.2455; neighbours 10 O at 2.35–3.33 Å, 1 Sb at 3.21 Å
La ×1 at 0.5059 0.8212 0.7575; neighbours 10 O at 2.36–3.41 Å, 1 Sb at 3.16 Å
Zn ×1 at 0.4872 0.7079 0.2672; neighbours 5 O at 1.98–2.33 Å
Zn ×1 at 0.0328 0.3109 0.8001; neighbours 4 O at 1.96–2.19 Å
Cr ×1 at 0.4915 0.2640 0.4932; neighbours 6 O at 1.88–2.15 Å
Cr ×1 at 0.0047 0.7396 0.0099; neighbours 6 O at 1.91–2.20 Å
Sb ×1 at 0.5191 0.2652 0.0012; neighbours 5 O at 1.98–2.44 Å, 1 La at 3.16 Å
Sb ×1 at 0.9891 0.7398 0.4985; neighbours 6 O at 1.96–2.05 Å, 1 La at 3.21 Å
O ×1 at 0.0828 0.6901 0.7391; neighbours 1 Sb at 1.99 Å, 1 Zn at 2.19 Å, 1 Cr at 2.20 Å, 2 La at 2.44–3.21 Å
O ×1 at 0.1798 0.4364 0.0290; neighbours 1 Cr at 1.93 Å, 1 Sb at 2.07 Å, 1 Zn at 2.12 Å, 1 La at 2.35 Å
O ×1 at 0.2103 0.4799 0.4238; neighbours 1 Sb at 1.96 Å, 1 Cr at 2.01 Å, 1 Zn at 2.33 Å, 1 La at 2.42 Å
O ×1 at 0.2991 0.8799 0.0889; neighbours 1 Cr at 1.91 Å, 1 Zn at 1.98 Å, 2 La at 2.61–2.86 Å
O ×1 at 0.2886 0.9459 0.4452; neighbours 1 Sb at 2.05 Å, 1 Cr at 2.15 Å, 1 Zn at 2.20 Å, 2 La at 2.55–2.83 Å
O ×1 at 0.3644 0.2349 0.7140; neighbours 1 Cr at 1.88 Å, 1 Zn at 1.96 Å, 1 Sb at 2.44 Å, 2 La at 2.45–3.41 Å
O ×1 at 0.5871 0.3228 0.2509; neighbours 1 Cr at 2.00 Å, 1 Sb at 2.05 Å, 1 Zn at 2.22 Å, 2 La at 2.44–3.20 Å
O ×1 at 0.6947 0.5492 0.5468; neighbours 1 Sb at 1.97 Å, 1 Cr at 2.01 Å, 1 La at 2.47 Å
O ×1 at 0.7095 0.5548 0.9443; neighbours 1 Sb at 1.98 Å, 1 Cr at 2.01 Å, 1 La at 2.36 Å
O ×1 at 0.7918 0.0388 0.5457; neighbours 1 Sb at 2.00 Å, 1 Cr at 2.09 Å, 2 La at 2.58–2.79 Å
O ×1 at 0.8789 0.0556 0.9443; neighbours 1 Cr at 1.95 Å, 1 Zn at 2.01 Å, 1 Sb at 2.30 Å, 2 La at 2.64–2.87 Å
O ×1 at 0.8651 0.7710 0.2551; neighbours 1 Sb at 2.05 Å, 1 Cr at 2.08 Å, 1 Zn at 2.09 Å, 2 La at 2.51–3.33 Å
Volume 120.3 Å³ per formula unit, formation energy -22.42 eV per formula unit

---

La5Sm3Cr8O24
Space group P4/mmm (No. 123), 40 atoms in the conventional cell
Cell: a = 7.678 Å, c = 7.676 Å
La ×2 at 0.0000 0.5000 0.0000; neighbours 12 O at 2.71–2.74 Å
La ×1 at 0.5000 0.5000 0.0000; neighbours 12 O at 2.71–2.73 Å
La ×1 at 0.0000 0.0000 0.0000; neighbours 12 O at 2.72–2.74 Å
La ×1 at 0.0000 0.0000 0.5000; neighbours 12 O at 2.71–2.73 Å
Sm ×2 at 0.0000 0.5000 0.5000; neighbours 12 O at 2.69–2.71 Å
Sm ×1 at 0.5000 0.5000 0.5000; neighbours 12 O at 2.69 Å
Cr ×8 at 0.7494 0.2506 0.7483; neighbours 6 O at 1.91–1.93 Å
O ×4 at 0.7497 0.2503 0.0000; neighbours 2 Cr at 1.93 Å, 4 La at 2.71 Å
O ×4 at 0.7483 0.2517 0.5000; neighbours 2 Cr at 1.91 Å, 3 Sm at 2.70–2.71 Å, 1 La at 2.73 Å
O ×8 at 0.7496 0.5000 0.7461; neighbours 2 Cr at 1.91 Å, 2 Sm at 2.69 Å, 2 La at 2.73 Å
O ×8 at 0.7482 0.0000 0.7475; neighbours 2 Cr at 1.92 Å, 1 Sm at 2.69 Å, 3 La at 2.71–2.74 Å
Volume 452.5 Å³ per formula unit, formation energy -122.96 eV per formula unit

---

La3SmCr4O12
Space group Pm (No. 6), 20 atoms in the conventional cell
Cell: a = 5.455 Å, b = 7.723 Å, c = 5.488 Å, β = 90.05 °
La ×1 at 0.0059 0.5000 0.0345; neighbours 12 O at 2.40–3.24 Å
La ×1 at 0.5064 0.0000 0.4675; neighbours 12 O at 2.39–3.24 Å
La ×1 at 0.9923 0.0000 0.9644; neighbours 12 O at 2.40–3.33 Å
Sm ×1 at 0.4913 0.5000 0.5447; neighbours 12 O at 2.33–3.29 Å
Cr ×2 at 0.9995 0.7477 0.4995; neighbours 6 O at 1.97–1.99 Å
Cr ×2 at 0.5006 0.2518 0.0011; neighbours 6 O at 1.96–1.99 Å
O ×1 at 0.5704 0.5000 0.9741; neighbours 2 Cr at 1.96 Å, 2 Sm at 2.40–3.16 Å, 2 La at 2.40–3.10 Å
O ×1 at 0.9139 0.5000 0.4898; neighbours 2 Cr at 1.97 Å, 2 Sm at 2.33–3.16 Å, 2 La at 2.55–3.03 Å
O ×1 at 0.4293 0.0000 0.0152; neighbours 2 Cr at 1.98 Å, 4 La at 2.40–3.08 Å
O ×1 at 0.0696 0.0000 0.5084; neighbours 2 Cr at 1.99 Å, 4 La at 2.39–3.08 Å
O ×2 at 0.2176 0.7104 0.7824; neighbours 2 Cr at 1.98 Å, 3 La at 2.43–3.24 Å, 1 Sm at 2.56 Å
O ×2 at 0.2906 0.2961 0.2905; neighbours 2 Cr at 1.99 Å, 1 Sm at 2.37 Å, 3 La at 2.62–3.33 Å
O ×2 at 0.7877 0.2138 0.2127; neighbours 2 Cr at 1.97 Å, 3 La at 2.41–2.69 Å, 1 Sm at 3.29 Å
O ×2 at 0.7144 0.7865 0.7146; neighbours 2 Cr at 1.98 Å, 3 La at 2.42–3.24 Å, 1 Sm at 2.69 Å
Volume 231.2 Å³ per formula unit, formation energy -63.25 eV per formula unit

---

La5Sm3Cr8O20
Space group P1 (No. 1), 144 atoms in the conventional cell
Cell: a = 10.693 Å, b = 10.846 Å, c = 17.123 Å, α = 106.95 °, β = 108.12 °, γ = 90.02 °
La: neighbours 9 to 10 O at 2.34–3.41 Å
Sm: neighbours 9 O at 2.29–3.19 Å
Cr: neighbours 4 to 6 O at 1.94–2.08 Å
O: neighbours 2 Cr at 1.94–2.08 Å, 0 to 4 La at 2.34–3.41 Å, 0 to 4 Sm at 2.29–3.19 Å
Volume 449.1 Å³ per formula unit, formation energy -102.98 eV per formula unit

---

La3SmCr2V2O10
Space group P1 (No. 1), 144 atoms in the conventional cell
Cell: a = 10.805 Å, b = 10.860 Å, c = 17.250 Å, α = 108.10 °, β = 108.24 °, γ = 90.02 °
La: neighbours 10 O at 2.36–3.40 Å
Sm: neighbours 9 O at 2.31–3.12 Å
V: neighbours 4 O at 1.93–2.10 Å
Cr: neighbours 6 O at 1.95–1.99 Å
O: neighbours 0 to 2 Cr at 1.95–1.99 Å, 0 to 4 La at 2.36–3.40 Å, 0 to 3 Sm at 2.31–3.12 Å, 0 to 2 V at 1.93–2.10 Å
Volume 227.1 Å³ per formula unit, formation energy -51.74 eV per formula unit

---

La3SmCrV3O12
Space group P1 (No. 1), 40 atoms in the conventional cell
Cell: a = 7.720 Å, b = 7.780 Å, c = 7.854 Å, α = 89.17 °, β = 89.97 °, γ = 89.92 °
La ×1 at 0.5005 0.7701 0.0168; neighbours 12 O at 2.40–3.29 Å
La ×1 at 0.0000 0.7264 0.9822; neighbours 12 O at 2.42–3.30 Å
La ×1 at 0.4999 0.2669 0.0205; neighbours 12 O at 2.39–3.29 Å
La ×1 at 0.0001 0.2349 0.9800; neighbours 12 O at 2.40–3.29 Å
La ×1 at 0.4997 0.2815 0.5148; neighbours 10 O at 2.44–3.16 Å
La ×1 at 0.9998 0.2221 0.4859; neighbours 11 O at 2.41–3.41 Å
Sm ×1 at 0.5004 0.7679 0.5309; neighbours 10 O at 2.34–3.22 Å
Sm ×1 at 0.9997 0.7302 0.4688; neighbours 10 O at 2.33–3.22 Å
V ×1 at 0.2503 0.9960 0.2528; neighbours 6 O at 1.98–2.03 Å
V ×1 at 0.7493 0.9964 0.2526; neighbours 6 O at 1.97–2.05 Å
V ×1 at 0.2497 0.5008 0.2511; neighbours 6 O at 1.95–2.07 Å
V ×1 at 0.2502 0.9992 0.7490; neighbours 6 O at 1.96–2.06 Å
V ×1 at 0.7497 0.9995 0.7489; neighbours 6 O at 1.98–2.03 Å
V ×1 at 0.7509 0.5035 0.7471; neighbours 6 O at 1.95–2.06 Å
Cr ×1 at 0.7502 0.5007 0.2511; neighbours 6 O at 1.97–2.00 Å
Cr ×1 at 0.2499 0.5039 0.7473; neighbours 6 O at 1.97–2.00 Å
O ×1 at 0.2912 0.0350 0.0050; neighbours 2 V at 1.99–2.06 Å, 4 La at 2.43–3.30 Å
O ×1 at 0.7095 0.0352 0.9967; neighbours 2 V at 1.99–2.05 Å, 4 La at 2.43–3.29 Å
O ×1 at 0.2074 0.4642 0.9944; neighbours 1 Cr at 1.99 Å, 1 V at 2.07 Å, 4 La at 2.40–3.29 Å
O ×1 at 0.7924 0.4638 0.0039; neighbours 1 Cr at 1.99 Å, 1 V at 2.06 Å, 4 La at 2.40–3.28 Å
O ×1 at 0.2057 0.9529 0.4977; neighbours 2 V at 1.98–2.04 Å, 2 Sm at 2.37–2.70 Å, 1 La at 2.63 Å
O ×1 at 0.7939 0.9530 0.5050; neighbours 2 V at 1.98–2.04 Å, 2 Sm at 2.37–2.69 Å, 1 La at 2.63 Å
O ×1 at 0.2958 0.5479 0.5031; neighbours 1 Cr at 1.98 Å, 1 V at 2.05 Å, 2 Sm at 2.34–2.70 Å, 1 La at 2.60 Å
O ×1 at 0.7046 0.5476 0.4942; neighbours 1 Cr at 1.98 Å, 1 V at 2.04 Å, 2 Sm at 2.35–2.69 Å, 2 La at 2.61–3.41 Å
O ×1 at 0.2083 0.7450 0.2122; neighbours 2 V at 1.95–2.01 Å, 2 La at 2.42–2.73 Å, 1 Sm at 2.58 Å
O ×1 at 0.7919 0.7484 0.2128; neighbours 1 Cr at 1.97 Å, 1 V at 1.99 Å, 2 La at 2.43–2.73 Å, 1 Sm at 2.58 Å
O ×1 at 0.2853 0.2517 0.2895; neighbours 2 V at 1.98–2.03 Å, 4 La at 2.44–3.29 Å
O ×1 at 0.7140 0.2485 0.2889; neighbours 1 Cr at 2.00 Å, 1 V at 2.00 Å, 4 La at 2.44–3.28 Å
O ×1 at 0.2910 0.7512 0.7879; neighbours 1 V at 1.97 Å, 1 Cr at 1.98 Å, 2 La at 2.43–2.72 Å, 1 Sm at 2.59 Å
O ×1 at 0.7075 0.7470 0.7870; neighbours 2 V at 1.95–2.01 Å, 2 La at 2.42–2.73 Å, 1 Sm at 2.57 Å
O ×1 at 0.2149 0.2524 0.7101; neighbours 1 Cr at 2.00 Å, 1 V at 2.01 Å, 4 La at 2.44–3.29 Å
O ×1 at 0.7863 0.2560 0.7112; neighbours 2 V at 1.97–2.03 Å, 4 La at 2.43–3.29 Å
O ×1 at 0.5012 0.9488 0.2887; neighbours 2 V at 1.97–1.99 Å, 1 Sm at 2.35 Å, 3 La at 2.57–3.23 Å
O ×1 at 0.9990 0.0397 0.2204; neighbours 2 V at 1.97 Å, 3 La at 2.41–3.09 Å, 1 Sm at 3.08 Å
O ×1 at 0.5002 0.5238 0.2035; neighbours 1 Cr at 1.97 Å, 1 V at 1.98 Å, 3 La at 2.40–3.07 Å, 1 Sm at 3.22 Å
O ×1 at 0.9992 0.4731 0.3021; neighbours 1 Cr at 1.97 Å, 1 V at 1.99 Å, 1 Sm at 2.41 Å, 3 La at 2.41–3.17 Å
O ×1 at 0.4996 0.0271 0.7001; neighbours 2 V at 1.97 Å, 1 Sm at 2.43 Å, 3 La at 2.44–3.17 Å
O ×1 at 0.0012 0.9764 0.7948; neighbours 2 V at 1.96–1.98 Å, 3 La at 2.42–3.07 Å, 1 Sm at 3.22 Å
O ×1 at 0.4993 0.4595 0.7812; neighbours 1 Cr at 1.97 Å, 1 V at 1.99 Å, 3 La at 2.39–3.07 Å, 1 Sm at 3.08 Å
O ×1 at 0.0006 0.5520 0.7096; neighbours 1 Cr at 1.98 Å, 1 V at 1.99 Å, 1 Sm at 2.33 Å, 3 La at 2.55–3.23 Å
Volume 235.9 Å³ per formula unit, formation energy -64.72 eV per formula unit

---

La5Sm3Cr7VO20
Space group P1 (No. 1), 144 atoms in the conventional cell
Cell: a = 10.721 Å, b = 10.840 Å, c = 17.120 Å, α = 107.00 °, β = 108.15 °, γ = 90.04 °
La: neighbours 10 O at 2.33–3.41 Å
Sm: neighbours 9 to 10 O at 2.29–3.28 Å
V: neighbours 4 O at 1.92–2.05 Å
Cr: neighbours 4 to 6 O at 1.94–2.09 Å
O: neighbours 0 to 2 Cr at 1.94–2.09 Å, 0 to 4 La at 2.33–3.41 Å, 0 to 4 Sm at 2.29–3.28 Å, 0 to 2 V at 1.92–2.05 Å
Volume 449.7 Å³ per formula unit, formation energy -103.08 eV per formula unit

---

La7SmCrV7O20
Space group P1 (No. 1), 144 atoms in the conventional cell
Cell: a = 10.847 Å, b = 10.926 Å, c = 17.300 Å, α = 72.28 °, β = 72.19 °, γ = 89.72 °
La: neighbours 10 O at 2.38–3.40 Å
Sm: neighbours 9 to 10 O at 2.31–3.30 Å
V: neighbours 4 to 6 O at 1.92–2.07 Å
Cr: neighbours 6 O at 1.94–1.98 Å
O: neighbours 0 to 2 V at 1.92–2.07 Å, 2 to 4 La at 2.38–3.40 Å, 0 to 2 Cr at 1.94–1.98 Å, 0 to 2 Sm at 2.31–3.30 Å
Volume 462.7 Å³ per formula unit, formation energy -105.18 eV per formula unit